Relaxed crystal structures (calculated, ±1.2 kcal/mol per atom)

LaGdN2
Space group R-3m (No. 166), 12 atoms in the conventional cell
Cell: a = 3.615 Å, c = 17.780 Å
La ×3 at 0.0000 0.0000 0.5000; neighbours 6 N at 2.61 Å
Gd ×3 at 0.6667 0.3333 0.3333; neighbours 6 N at 2.51 Å
N ×6 at 0.3333 0.6667 0.4123; neighbours 3 Gd at 2.51 Å, 3 La at 2.61 Å
Volume 67.1 Å³ per formula unit, formation energy -143 kcal/mol
Same arrangement of atoms: SmGdSe2, NaSmO2, NaBiSe2, BaEuO2

Na3RuN2
Space group P1 (No. 1), 24 atoms in the conventional cell
Cell: a = 8.339 Å, b = 8.347 Å, c = 8.771 Å, α = 76.44 °, β = 73.36 °, γ = 66.40 °
Na ×1 at 0.5661 0.4368 0.0415; neighbours 3 N at 2.39–3.09 Å
Na ×1 at 0.2057 0.3961 0.6703; neighbours 2 N at 2.68–2.88 Å
Na ×1 at 0.1408 0.0589 0.5158
Na ×1 at 0.7058 0.7499 0.1528; neighbours 4 N at 2.41–2.92 Å
Na ×1 at 0.4347 0.1191 0.0250; neighbours 3 N at 2.43–3.09 Å
Na ×1 at 0.8656 0.5530 0.4845; neighbours 2 N at 2.67–2.94 Å
Na ×1 at 0.7024 0.1913 0.3629; neighbours 2 N at 2.51–2.58 Å
Na ×1 at 0.1259 0.7434 0.8414; neighbours 2 N at 2.51–2.90 Å
Na ×1 at 0.0098 0.3533 0.0846; neighbours 2 N at 2.57–2.72 Å
Na ×1 at 0.5129 0.9119 0.6367; neighbours 2 N at 2.49–2.85 Å
Na ×1 at 0.1999 0.8085 0.2200; neighbours 4 N at 2.44–2.97 Å
Na ×1 at 0.7353 0.2187 0.7135; neighbours 4 N at 2.45–2.70 Å
Ru ×1 at 0.7822 0.6402 0.8227; neighbours 3 N at 1.84–2.06 Å, 1 Ru at 2.61 Å
Ru ×1 at 0.1880 0.0482 0.8937; neighbours 2 N at 1.82–2.00 Å, 1 Ru at 2.57 Å
Ru ×1 at 0.8919 0.8522 0.5843; neighbours 2 N at 1.83–1.95 Å, 1 Ru at 2.61 Å
Ru ×1 at 0.8682 0.0569 0.0281; neighbours 3 N at 1.92–2.00 Å, 1 Ru at 2.57 Å
N ×1 at 0.5269 0.7415 0.9571; neighbours 1 N at 1.23 Å, 1 Ru at 2.06 Å, 5 Na at 2.39–3.09 Å
N ×1 at 0.8759 0.4002 0.8217; neighbours 1 N at 1.27 Å, 1 Ru at 1.84 Å, 5 Na at 2.68–2.94 Å
N ×1 at 0.9519 0.2367 0.8668; neighbours 1 N at 1.27 Å, 2 Ru at 2.00 Å, 4 Na at 2.57–3.09 Å
N ×1 at 0.3912 0.8662 0.9308; neighbours 1 N at 1.23 Å, 1 Ru at 1.82 Å, 3 Na at 2.49–2.63 Å
N ×1 at 0.8055 0.8767 0.8120; neighbours 1 N at 1.27 Å, 2 Ru at 1.95–2.04 Å, 3 Na at 2.51–2.92 Å
N ×1 at 0.8924 0.8700 0.3723; neighbours 1 N at 1.22 Å, 1 Ru at 1.83 Å, 3 Na at 2.44–2.67 Å
N ×1 at 0.8686 0.9034 0.2352; neighbours 1 N at 1.22 Å, 1 Ru at 1.96 Å, 3 Na at 2.52–2.58 Å
N ×1 at 0.7523 0.9670 0.9265; neighbours 1 N at 1.27 Å, 1 Ru at 1.92 Å, 4 Na at 2.41–2.90 Å
Volume 132.8 Å³ per formula unit, formation energy 39 kcal/mol